Crystal structure (computed, ±0.03 eV/atom)

MgCoAs2O7
Space group P2_1/c (No. 14), 44 atoms in the conventional cell
Cell: a = 7.175 Å, b = 8.497 Å, c = 9.512 Å, β = 114.82 °
Mg ×4 at 0.2325 0.0680 0.6132; neighbours 6 O at 2.04–2.13 Å
Co ×4 at 0.6964 0.9409 0.8294; neighbours 5 O at 1.97–2.10 Å
As ×4 at 0.0456 0.7637 0.7315; neighbours 4 O at 1.64–1.73 Å
As ×4 at 0.4778 0.7285 0.5369; neighbours 4 O at 1.67–1.72 Å
O ×4 at 0.6371 0.7411 0.4502; neighbours 1 As at 1.67 Å, 1 Co at 2.07 Å, 1 Mg at 2.08 Å
O ×4 at 0.0988 0.5929 0.6759; neighbours 1 As at 1.64 Å, 1 Co at 1.97 Å
O ×4 at 0.0163 0.9081 0.6061; neighbours 1 As at 1.66 Å, 2 Mg at 2.04–2.11 Å
O ×4 at 0.2435 0.8320 0.8999; neighbours 2 As at 1.72–1.73 Å
O ×4 at 0.5232 0.9210 0.1603; neighbours 1 As at 1.67 Å, 1 Co at 2.00 Å, 1 Mg at 2.13 Å
O ×4 at 0.8537 0.7458 0.2865; neighbours 1 As at 1.67 Å, 1 Mg at 2.07 Å, 1 Co at 2.08 Å
O ×4 at 0.4513 0.6003 0.1125; neighbours 1 As at 1.67 Å, 1 Co at 2.10 Å, 1 Mg at 2.13 Å
Volume 131.6 Å³ per formula unit, formation energy -1.833 eV/atom